## Relaxed crystal structure (calculated, ±3 kJ/mol per atom)

LiMn2P2O8
Space group Pc (No. 7), 26 atoms in the conventional cell
Cell: a = 4.890 Å, b = 7.375 Å, c = 9.057 Å, β = 101.18 °
Li ×2; neighbours 5 O at 1.98–2.40 Å
Mn ×2; neighbours 5 O at 2.01–2.42 Å
Mn ×2; neighbours 5 O at 1.81–2.02 Å
P ×2; neighbours 4 O at 1.51–1.56 Å
P ×2; neighbours 4 O at 1.52–1.56 Å
O ×2; neighbours 1 P at 1.56 Å, 2 Mn at 1.98–2.42 Å
O ×2; neighbours 1 P at 1.56 Å, 1 Mn at 1.81 Å
O ×2; neighbours 1 P at 1.54 Å, 1 Li at 1.98 Å, 1 Mn at 2.02 Å
O ×2; neighbours 1 P at 1.53 Å, 1 Mn at 2.01 Å, 1 Li at 2.08 Å
O ×2; neighbours 1 P at 1.53 Å, 1 Mn at 1.99 Å, 1 Li at 2.03 Å
O ×2; neighbours 1 P at 1.56 Å, 2 Mn at 2.01–2.29 Å
O ×2; neighbours 1 P at 1.52 Å, 1 Li at 2.07 Å, 1 Mn at 2.08 Å
O ×2; neighbours 1 P at 1.51 Å, 1 Mn at 2.01 Å, 1 Li at 2.40 Å
Volume 160.2 Å³ per formula unit, formation energy -3017 kJ/mol